# Crystal structures (calculated, machine-learned potential, ±3 kJ/mol per atom)

### SrV2TeO8
Space group P-1 (No. 2), 96 atoms in the conventional cell
Cell: a = 10.159 Å, b = 11.031 Å, c = 13.882 Å, α = 84.28 °, β = 70.39 °, γ = 73.08 °
Sr ×2 at 0.5710 0.3554 0.8753; neighbours 9 O at 2.54–3.00 Å
Sr ×2 at 0.9319 0.1883 0.4341; neighbours 9 O at 2.48–3.34 Å
Sr ×2 at 0.9348 0.1751 0.9356; neighbours 8 O at 2.39–2.87 Å
Sr ×2 at 0.4443 0.6358 0.6300; neighbours 9 O at 2.53–2.96 Å
V ×2 at 0.4795 0.7696 0.3769; neighbours 5 O at 1.62–2.00 Å
V ×2 at 0.6588 0.9138 0.5564; neighbours 4 O at 1.64–1.79 Å
V ×2 at 0.0582 0.8329 0.3176; neighbours 4 O at 1.65–1.81 Å
V ×2 at 0.8310 0.4745 0.6199; neighbours 4 O at 1.64–1.82 Å
V ×2 at 0.3457 0.0822 0.9424; neighbours 4 O at 1.63–1.80 Å
V ×2 at 0.4928 0.7687 0.8813; neighbours 5 O at 1.61–1.99 Å
V ×2 at 0.8086 0.4829 0.1223; neighbours 4 O at 1.65–1.83 Å
V ×2 at 0.0748 0.8245 0.8165; neighbours 4 O at 1.64–1.80 Å
Te ×2 at 0.7104 0.9361 0.2961; neighbours 4 O at 1.86–2.29 Å
Te ×2 at 0.7828 0.5501 0.3847; neighbours 3 O at 1.83–1.99 Å
Te ×2 at 0.7243 0.9341 0.7968; neighbours 4 O at 1.85–2.30 Å
Te ×2 at 0.7967 0.5474 0.8764; neighbours 3 O at 1.83–1.93 Å
O ×2 at 0.6832 0.7751 0.3243; neighbours 1 Te at 1.86 Å, 1 V at 1.97 Å
O ×2 at 0.4670 0.9549 0.3658; neighbours 2 V at 1.79–2.00 Å, 1 Te at 2.29 Å
O ×2 at 0.7181 0.9657 0.4267; neighbours 1 V at 1.79 Å, 1 Te at 1.90 Å
O ×2 at 0.9200 0.8535 0.2594; neighbours 1 V at 1.79 Å, 1 Te at 1.96 Å, 1 Sr at 2.61 Å
O ×2 at 0.5785 0.5965 0.4064; neighbours 1 Te at 1.91 Å, 1 V at 1.96 Å, 2 Sr at 2.75–2.96 Å
O ×2 at 0.7998 0.3842 0.3643; neighbours 1 Te at 1.83 Å, 2 Sr at 2.48–2.53 Å
O ×2 at 0.7266 0.5275 0.5355; neighbours 1 V at 1.78 Å, 1 Te at 1.99 Å, 1 Sr at 2.68 Å
O ×2 at 0.4275 0.7464 0.2840; neighbours 1 V at 1.62 Å, 1 Sr at 2.57 Å
O ×2 at 0.3398 0.7815 0.4845; neighbours 1 V at 1.66 Å, 2 Sr at 2.54–2.76 Å
O ×2 at 0.5746 0.8058 0.5629; neighbours 1 V at 1.64 Å, 1 Sr at 2.53 Å
O ×2 at 0.7977 0.8588 0.6017; neighbours 1 V at 1.67 Å, 1 Sr at 2.52 Å
O ×2 at 0.1993 0.8313 0.2147; neighbours 1 V at 1.65 Å, 2 Sr at 2.65–2.87 Å
O ×2 at 0.0792 0.6941 0.3979; neighbours 2 V at 1.81 Å, 1 Sr at 2.73 Å
O ×2 at 0.0337 0.9479 0.3947; neighbours 1 V at 1.65 Å, 2 Sr at 2.59–2.75 Å
O ×2 at 0.7111 0.4965 0.7365; neighbours 1 V at 1.66 Å, 1 Sr at 2.65 Å
O ×2 at 0.9510 0.5521 0.6080; neighbours 1 V at 1.64 Å, 1 Sr at 3.34 Å
O ×2 at 0.6980 0.7738 0.8286; neighbours 1 Te at 1.85 Å, 1 V at 1.98 Å
O ×2 at 0.4792 0.9532 0.8655; neighbours 2 V at 1.79–1.99 Å, 1 Te at 2.30 Å
O ×2 at 0.7253 0.9679 0.9277; neighbours 1 V at 1.80 Å, 1 Te at 1.90 Å
O ×2 at 0.9337 0.8507 0.7591; neighbours 1 V at 1.80 Å, 1 Te at 1.96 Å, 1 Sr at 2.58 Å
O ×2 at 0.8276 0.5673 0.0033; neighbours 1 V at 1.79 Å, 1 Te at 1.93 Å
O ×2 at 0.7989 0.3808 0.8995; neighbours 1 Te at 1.83 Å, 2 Sr at 2.39–2.54 Å
O ×2 at 0.5888 0.6049 0.9314; neighbours 1 Te at 1.92 Å, 1 V at 1.97 Å, 2 Sr at 2.63–3.00 Å
O ×2 at 0.4287 0.1903 0.9370; neighbours 1 V at 1.63 Å, 1 Sr at 2.56 Å
O ×2 at 0.2109 0.1354 0.8927; neighbours 1 V at 1.67 Å, 1 Sr at 2.57 Å
O ×2 at 0.3407 0.7887 0.9803; neighbours 1 V at 1.66 Å, 2 Sr at 2.57–2.66 Å
O ×2 at 0.4594 0.7360 0.7827; neighbours 1 V at 1.61 Å, 1 Sr at 2.55 Å
O ×2 at 0.8775 0.5442 0.1913; neighbours 1 V at 1.65 Å
O ×2 at 0.6358 0.4960 0.1869; neighbours 1 V at 1.65 Å, 2 Sr at 2.60–2.79 Å
O ×2 at 0.0426 0.9398 0.8960; neighbours 1 V at 1.66 Å, 2 Sr at 2.54–2.59 Å
O ×2 at 0.0981 0.6860 0.8952; neighbours 2 V at 1.79–1.83 Å, 1 Sr at 2.81 Å
O ×2 at 0.2178 0.8283 0.7170; neighbours 1 V at 1.64 Å, 2 Sr at 2.66–3.02 Å
Volume 175.3 Å³ per formula unit, formation energy -2693 kJ/mol

### SrTiO3
Space group P6_3/mmc (No. 194), 30 atoms in the conventional cell
Cell: a = 5.549 Å, c = 13.682 Å
Sr ×4 at 0.6667 0.3333 0.6032; neighbours 12 O at 2.64–3.01 Å
Sr ×2 at 0.0000 0.0000 0.7500; neighbours 12 O at 2.78 Å
Ti ×4 at 0.6667 0.3333 0.3467; neighbours 6 O at 1.89–2.00 Å, 1 Ti at 2.65 Å
Ti ×2 at 0.0000 0.0000 0.5000; neighbours 6 O at 1.94 Å
O ×12 at 0.8356 0.6712 0.4181; neighbours 2 Ti at 1.89–1.94 Å, 4 Sr at 2.79–3.01 Å
O ×6 at 0.5110 0.4890 0.2500; neighbours 2 Ti at 2.00 Å, 4 Sr at 2.64–2.78 Å
Volume 60.8 Å³ per formula unit, formation energy -1653 kJ/mol
Same arrangement of atoms: BaTiO3, BaFeO3, BaRuO3, SrMnO3

### Sr2Ti2O5
Space group Imma (No. 74), 36 atoms in the conventional cell
Cell: a = 5.546 Å, b = 15.566 Å, c = 5.529 Å
Sr ×8 at 0.0000 0.8816 0.5023; neighbours 10 O at 2.60–2.94 Å
Ti ×4 at 0.0000 0.5000 0.0000; neighbours 6 O at 1.96–2.00 Å
Ti ×4 at 0.5000 0.7500 0.5136; neighbours 4 O at 1.91 Å
O ×8 at 0.2500 0.5071 0.7500; neighbours 2 Ti at 1.96 Å, 4 Sr at 2.61–2.77 Å
O ×8 at 0.5000 0.8721 0.4667; neighbours 2 Ti at 1.92–2.00 Å, 4 Sr at 2.60–2.94 Å
O ×4 at 0.2500 0.7500 0.7500; neighbours 2 Ti at 1.91 Å, 4 Sr at 2.83 Å
Volume 119.3 Å³ per formula unit, formation energy -2754 kJ/mol

### Sr5Ti7O19
Space group P2 (No. 3), 31 atoms in the conventional cell
Cell: a = 3.770 Å, b = 5.569 Å, c = 31.952 Å, β = 90.00 °
Sr ×2 at 0.5023 0.0094 0.6713; neighbours 12 O at 2.64–3.15 Å
Sr ×2 at 0.5013 0.5116 0.5876; neighbours 12 O at 2.63–2.94 Å
Sr ×1 at 0.5000 0.0107 0.5000; neighbours 12 O at 2.64–2.93 Å
Ti ×2 at 0.0002 0.0035 0.7539; neighbours 4 O at 1.76–1.96 Å
Ti ×2 at 0.0115 0.5137 0.6750; neighbours 6 O at 1.84–2.08 Å
Ti ×2 at 0.0003 0.0166 0.5867; neighbours 6 O at 1.86–2.09 Å
Ti ×1 at 0.0000 0.5166 0.5000; neighbours 6 O at 1.87–2.07 Å
O ×2 at 0.4967 0.0028 0.7697; neighbours 2 Ti at 1.94–1.96 Å, 1 Sr at 3.15 Å
O ×2 at 0.9982 0.7610 0.7165; neighbours 2 Ti at 1.80–1.91 Å, 2 Sr at 2.74–2.76 Å
O ×2 at 0.9977 0.2315 0.7159; neighbours 2 Ti at 1.76–2.04 Å, 2 Sr at 2.65–2.68 Å
O ×2 at 0.4978 0.4872 0.6715; neighbours 2 Ti at 1.84–1.95 Å, 3 Sr at 2.66–2.91 Å
O ×2 at 0.9986 0.2442 0.6298; neighbours 2 Ti at 1.87–2.08 Å, 4 Sr at 2.64–2.76 Å
O ×2 at 0.9983 0.7441 0.6315; neighbours 2 Ti at 1.89–2.09 Å, 4 Sr at 2.67–2.72 Å
O ×2 at 0.4995 0.9840 0.5870; neighbours 2 Ti at 1.89 Å, 4 Sr at 2.63–2.94 Å
O ×2 at 0.9997 0.2419 0.5437; neighbours 2 Ti at 1.86–2.07 Å, 4 Sr at 2.68–2.79 Å
O ×2 at 0.9998 0.7427 0.5432; neighbours 2 Ti at 1.87–2.06 Å, 4 Sr at 2.68–2.77 Å
O ×1 at 0.5000 0.4842 0.5000; neighbours 2 Ti at 1.89 Å, 4 Sr at 2.64–2.93 Å
Volume 670.8 Å³ per formula unit, formation energy -9892 kJ/mol

### Sr5Ti5O13
Space group P-1 (No. 2), 23 atoms in the conventional cell
Cell: a = 5.512 Å, b = 6.771 Å, c = 8.673 Å, α = 74.88 °, β = 71.82 °, γ = 89.78 °
Sr ×2 at 0.2926 0.6918 0.9029; neighbours 11 O at 2.56–2.95 Å
Sr ×2 at 0.0955 0.9094 0.2987; neighbours 10 O at 2.62–2.94 Å
Sr ×1 at 0.5000 0.5000 0.5000; neighbours 10 O at 2.56–3.02 Å
Ti ×2 at 0.8936 0.6052 0.7075; neighbours 5 O at 1.87–1.96 Å
Ti ×2 at 0.3077 0.1928 0.8905; neighbours 5 O at 1.87–2.05 Å
Ti ×1 at 0.5000 0.0000 0.5000; neighbours 6 O at 1.96–1.99 Å
O ×2 at 0.1091 0.4041 0.7908; neighbours 2 Ti at 1.95–1.98 Å, 4 Sr at 2.68–2.80 Å
O ×2 at 0.7817 0.7015 0.8996; neighbours 2 Ti at 1.87–2.05 Å, 4 Sr at 2.69–2.83 Å
O ×2 at 0.6189 0.3828 0.7892; neighbours 2 Ti at 1.96 Å, 4 Sr at 2.64–2.92 Å
O ×2 at 0.2911 0.2198 0.4226; neighbours 2 Ti at 1.93–1.99 Å, 4 Sr at 2.56–2.95 Å
O ×2 at 0.5856 0.9377 0.2815; neighbours 2 Ti at 1.87–1.96 Å, 4 Sr at 2.56–3.02 Å
O ×1 at 0.0000 0.0000 0.0000; neighbours 2 Ti at 1.96 Å, 4 Sr at 2.72–2.78 Å
O ×2 at 0.8042 0.2045 0.4112; neighbours 2 Ti at 1.94–1.99 Å, 4 Sr at 2.66–2.85 Å
Volume 295.8 Å³ per formula unit, formation energy -7153 kJ/mol

### Sr5Ti9O23
Space group P1 (No. 1), 74 atoms in the conventional cell
Cell: a = 5.554 Å, b = 7.714 Å, c = 31.689 Å, α = 89.18 °, β = 88.13 °, γ = 90.00 °
Sr: neighbours 11 to 12 O at 2.56–3.07 Å
Ti: neighbours 5 to 6 O at 1.79–2.10 Å, 0 to 2 Ti at 2.76–2.80 Å
O: neighbours 2 to 3 Ti at 1.79–2.10 Å, 0 to 4 Sr at 2.56–3.07 Å
Volume 678.4 Å³ per formula unit, formation energy -11866 kJ/mol